# Crystal structures (calculated, ±0.03 eV per atom)

Li3Cu2F8
Space group P1 (No. 1), 13 atoms in the conventional cell
Cell: a = 5.365 Å, b = 5.717 Å, c = 5.941 Å, α = 63.90 °, β = 64.46 °, γ = 85.76 °
Li ×1 at 0.8775 0.8202 0.1011; neighbours 4 F at 1.81–1.90 Å
Li ×1 at 0.1847 0.7384 0.3532; neighbours 4 F at 1.78–1.93 Å
Li ×1 at 0.8410 0.2972 0.6256; neighbours 4 F at 1.85–1.92 Å
Cu ×1 at 0.5077 0.2690 0.2419; neighbours 6 F at 1.86–1.94 Å
Cu ×1 at 0.5100 0.7615 0.7405; neighbours 6 F at 1.84–2.31 Å
F ×1 at 0.3443 0.3973 0.9966; neighbours 2 Cu at 1.87–1.94 Å
F ×1 at 0.2918 0.9346 0.4689; neighbours 1 Li at 1.78 Å, 2 Cu at 1.88–2.24 Å
F ×1 at 0.2492 0.8645 0.9933; neighbours 2 Li at 1.80 Å, 1 Cu at 1.84 Å
F ×1 at 0.2355 0.3907 0.4742; neighbours 2 Li at 1.84–1.92 Å, 1 Cu at 1.86 Å
F ×1 at 0.7883 0.6560 0.4878; neighbours 1 Cu at 1.89 Å, 3 Li at 1.90–1.93 Å
F ×1 at 0.7546 0.1373 0.0017; neighbours 2 Li at 1.81–1.85 Å, 1 Cu at 1.88 Å
F ×1 at 0.6882 0.1334 0.4861; neighbours 1 Li at 1.90 Å, 2 Cu at 1.94–1.99 Å
F ×1 at 0.7270 0.5999 0.0292; neighbours 1 Li at 1.83 Å, 2 Cu at 1.87–2.31 Å
Volume 146.2 Å³ per formula unit, formation energy -30.29 eV per formula unit

Li2Cu2F7
Space group P-1 (No. 2), 22 atoms in the conventional cell
Cell: a = 5.087 Å, b = 6.553 Å, c = 8.391 Å, α = 71.04 °, β = 77.65 °, γ = 84.93 °
Li ×2 at 0.3281 0.7663 0.9104; neighbours 4 F at 1.83–1.86 Å
Li ×2 at 0.8605 0.9916 0.7419; neighbours 4 F at 1.78–1.97 Å
Cu ×2 at 0.2732 0.2931 0.8189; neighbours 6 F at 1.85–1.93 Å
Cu ×2 at 0.7832 0.5329 0.6640; neighbours 6 F at 1.80–2.20 Å
F ×2 at 0.6457 0.8208 0.9632; neighbours 2 Li at 1.86–1.97 Å, 1 Cu at 1.86 Å
F ×2 at 0.9273 0.3720 0.9047; neighbours 1 Li at 1.83 Å, 2 Cu at 1.85–2.20 Å
F ×2 at 0.4156 0.5644 0.7929; neighbours 1 Li at 1.86 Å, 2 Cu at 1.91–1.98 Å
F ×2 at 0.8779 0.8063 0.6243; neighbours 1 Li at 1.78 Å, 1 Cu at 1.80 Å
F ×2 at 0.6378 0.2522 0.7087; neighbours 2 Cu at 1.93 Å, 1 Li at 1.94 Å
F ×2 at 0.1703 0.0297 0.8170; neighbours 2 Li at 1.84–1.88 Å, 1 Cu at 1.85 Å
F ×2 at 0.1702 0.4229 0.6030; neighbours 3 Cu at 1.90–2.13 Å
Volume 129.2 Å³ per formula unit, formation energy -23.86 eV per formula unit

LiCu2F7
Space group Pna2_1 (No. 33), 80 atoms in the conventional cell
Cell: a = 10.172 Å, b = 14.128 Å, c = 6.862 Å
Li ×4 at 0.5061 0.9601 0.9731; neighbours 3 F at 1.82–1.91 Å
Li ×4 at 0.6184 0.4974 0.0295; neighbours 4 F at 1.81–2.07 Å
Cu ×4 at 0.5528 0.1822 0.0170; neighbours 6 F at 1.83–2.06 Å
Cu ×4 at 0.6812 0.5173 0.5567; neighbours 6 F at 1.79–2.04 Å
Cu ×4 at 0.7459 0.3301 0.7015; neighbours 6 F at 1.78–1.94 Å
Cu ×4 at 0.7185 0.8420 0.7030; neighbours 6 F at 1.85–1.98 Å
F ×4 at 0.4997 0.9203 0.3745; neighbours 1 Li at 1.82 Å, 1 Cu at 1.83 Å
F ×4 at 0.5297 0.5702 0.4810; neighbours 1 Cu at 1.79 Å, 1 Li at 1.81 Å
F ×4 at 0.5382 0.8930 0.7358; neighbours 1 Li at 1.91 Å, 2 Cu at 1.98–2.06 Å
F ×4 at 0.5968 0.4051 0.6209; neighbours 2 Cu at 1.86–1.93 Å
F ×4 at 0.6217 0.2794 0.1727; neighbours 2 Cu at 1.86 Å
F ×4 at 0.6246 0.2416 0.7926; neighbours 2 Cu at 1.86–1.90 Å
F ×4 at 0.6099 0.7526 0.5903; neighbours 2 Cu at 1.85–1.96 Å
F ×4 at 0.6136 0.7580 0.2410; neighbours 1 Cu at 1.78 Å
F ×4 at 0.6723 0.5582 0.8084; neighbours 1 Cu at 1.82 Å, 1 Li at 1.83 Å
F ×4 at 0.6642 0.9419 0.1068; neighbours 1 Li at 1.87 Å, 2 Cu at 1.93 Å
F ×4 at 0.7152 0.1225 0.0127; neighbours 2 Cu at 1.85 Å
F ×4 at 0.7046 0.4609 0.2850; neighbours 2 Cu at 1.94–2.04 Å, 1 Li at 2.03 Å
F ×4 at 0.7489 0.3916 0.9512; neighbours 2 Cu at 1.89–1.92 Å, 1 Li at 2.07 Å
F ×4 at 0.7289 0.7858 0.9456; neighbours 2 Cu at 1.85–1.88 Å
Volume 123.3 Å³ per formula unit, formation energy -16.24 eV per formula unit

Li2Cu2F5
Space group P-1 (No. 2), 18 atoms in the conventional cell
Cell: a = 2.972 Å, b = 6.883 Å, c = 9.263 Å, α = 91.56 °, β = 91.19 °, γ = 90.80 °
Li ×2 at 0.2469 0.4058 0.8828; neighbours 6 F at 1.91–2.08 Å
Li ×2 at 0.6967 0.1599 0.6731; neighbours 6 F at 1.90–2.35 Å
Cu ×2 at 0.2171 0.8995 0.8953; neighbours 4 F at 1.81–2.16 Å
Cu ×2 at 0.8165 0.6216 0.5945; neighbours 3 F at 1.80–2.01 Å
F ×2 at 0.2416 0.6608 0.9774; neighbours 1 Cu at 1.83 Å, 3 Li at 1.94–2.04 Å
F ×2 at 0.2174 0.1398 0.8193; neighbours 1 Cu at 1.81 Å, 3 Li at 1.91–2.04 Å
F ×2 at 0.7547 0.4427 0.7341; neighbours 1 Cu at 1.82 Å, 3 Li at 2.01–2.08 Å
F ×2 at 0.6805 0.8330 0.7408; neighbours 3 Cu at 2.01–2.16 Å, 1 Li at 2.35 Å
F ×2 at 0.1767 0.2015 0.5447; neighbours 1 Cu at 1.80 Å, 2 Li at 1.90–1.96 Å
Volume 94.7 Å³ per formula unit, formation energy -20.03 eV per formula unit

LiCu2F5
Space group P2/m (No. 10), 64 atoms in the conventional cell
Cell: a = 10.781 Å, b = 11.192 Å, c = 10.817 Å, β = 90.40 °
Li ×1 at 0.0000 0.5000 0.0000; neighbours 4 F at 1.98 Å
Li ×2 at 0.0000 0.7527 0.0000; neighbours 4 F at 1.85 Å
Li ×1 at 0.0000 0.0000 0.0000; neighbours 4 F at 1.89 Å
Li ×2 at 0.5000 0.7526 0.5000; neighbours 4 F at 1.85–1.87 Å
Li ×1 at 0.5000 0.5000 0.5000; neighbours 4 F at 1.98 Å
Li ×1 at 0.5000 0.0000 0.5000; neighbours 4 F at 1.89 Å
Cu ×4 at 0.8311 0.3519 0.7667; neighbours 4 F at 1.83–1.93 Å
Cu ×4 at 0.8926 0.1568 0.2600; neighbours 5 F at 1.86–2.27 Å
Cu ×4 at 0.2714 0.3518 0.6725; neighbours 4 F at 1.83–1.93 Å
Cu ×4 at 0.2361 0.1567 0.3971; neighbours 5 F at 1.86–2.27 Å
F ×2 at 0.8203 0.0000 0.5969; neighbours 2 Cu at 1.86 Å
F ×2 at 0.7043 0.5000 0.2535; neighbours 2 Cu at 1.86 Å
F ×4 at 0.8599 0.6801 0.2211; neighbours 2 Cu at 1.87–1.91 Å
F ×4 at 0.9062 0.7927 0.7050; neighbours 3 Cu at 1.93–2.27 Å
F ×4 at 0.9202 0.3660 0.9106; neighbours 1 Cu at 1.83 Å, 2 Li at 1.85–1.98 Å
F ×4 at 0.9339 0.1252 0.0967; neighbours 1 Cu at 1.86 Å, 2 Li at 1.87–1.89 Å
F ×2 at 0.2436 0.5000 0.2108; neighbours 2 Cu at 1.86 Å
F ×2 at 0.1009 0.0000 0.6838; neighbours 2 Cu at 1.86 Å
F ×4 at 0.2731 0.6794 0.3679; neighbours 2 Cu at 1.87–1.90 Å
F ×4 at 0.2087 0.7935 0.5989; neighbours 3 Cu at 1.93–2.27 Å
F ×4 at 0.4010 0.1249 0.4361; neighbours 1 Cu at 1.86 Å, 2 Li at 1.87–1.89 Å
F ×4 at 0.4138 0.3658 0.5823; neighbours 1 Cu at 1.83 Å, 2 Li at 1.85–1.98 Å
Volume 163.2 Å³ per formula unit, formation energy -16.49 eV per formula unit

LiCuF4
Space group P2_1/c (No. 14), 48 atoms in the conventional cell
Cell: a = 7.108 Å, b = 7.124 Å, c = 11.266 Å, β = 107.37 °
Li ×4 at 0.6645 0.3674 0.0501; neighbours 5 F at 1.83–2.02 Å
Li ×4 at 0.7850 0.8143 0.0218; neighbours 3 F at 1.84–2.05 Å
Cu ×4 at 0.9974 0.1255 0.2423; neighbours 6 F at 1.83–1.90 Å
Cu ×4 at 0.4976 0.1235 0.2413; neighbours 6 F at 1.81–1.90 Å
F ×4 at 0.4728 0.1848 0.0785; neighbours 1 Cu at 1.84 Å, 2 Li at 1.84–1.98 Å
F ×4 at 0.8628 0.1776 0.0800; neighbours 1 Cu at 1.83 Å, 1 Li at 1.91 Å
F ×4 at 0.4901 0.5533 0.1023; neighbours 1 Cu at 1.81 Å, 2 Li at 1.83–2.02 Å
F ×4 at 0.8615 0.5721 0.0947; neighbours 1 Cu at 1.85 Å, 2 Li at 1.92–1.98 Å
F ×4 at 0.2196 0.0934 0.1839; neighbours 2 Cu at 1.90 Å
F ×4 at 0.2293 0.6675 0.2092; neighbours 2 Cu at 1.87 Å
F ×4 at 0.9256 0.8740 0.2046; neighbours 2 Cu at 1.88–1.90 Å, 1 Li at 2.05 Å
F ×4 at 0.5352 0.8709 0.2065; neighbours 2 Cu at 1.88–1.89 Å
Volume 68.1 Å³ per formula unit, formation energy -11.83 eV per formula unit